Crystal structures (calculated, machine-learned potential, ±0.7 kcal/mol per atom)

### WP4O13
Space group P-1 (No. 2), 36 atoms in the conventional cell
Cell: a = 5.065 Å, b = 7.774 Å, c = 12.056 Å, α = 82.37 °, β = 79.75 °, γ = 84.50 °
P ×2 at 0.5228 0.2991 0.5922; neighbours 4 O at 1.44–1.58 Å
P ×2 at 0.6317 0.0925 0.7997; neighbours 4 O at 1.44–1.60 Å
P ×2 at 0.9515 0.1396 0.2996; neighbours 4 O at 1.44–1.62 Å
P ×2 at 0.3100 0.6271 0.8668; neighbours 4 O at 1.44–1.60 Å
W ×2 at 0.0856 0.5445 0.2663; neighbours 6 O at 1.87–1.92 Å
O ×2 at 0.9120 0.4903 0.1497; neighbours 1 P at 1.57 Å, 1 W at 1.90 Å
O ×2 at 0.5769 0.5331 0.8100; neighbours 1 P at 1.56 Å, 1 W at 1.88 Å
O ×2 at 0.7457 0.6152 0.3436; neighbours 1 P at 1.57 Å, 1 W at 1.88 Å
O ×2 at 0.5204 0.2823 0.4747; neighbours 1 P at 1.44 Å
O ×2 at 0.7250 0.2087 0.2260; neighbours 2 P at 1.58–1.60 Å
O ×2 at 0.5730 0.1262 0.6725; neighbours 2 P at 1.58–1.60 Å
O ×2 at 0.6937 0.3308 0.0203; neighbours 1 P at 1.44 Å
O ×2 at 0.3954 0.1017 0.8855; neighbours 1 P at 1.44 Å
O ×2 at 0.7485 0.4121 0.6124; neighbours 1 P at 1.58 Å, 1 W at 1.89 Å
O ×2 at 0.8824 0.9956 0.3848; neighbours 1 P at 1.44 Å
O ×2 at 0.9573 0.6918 0.6669; neighbours 1 P at 1.55 Å, 1 W at 1.92 Å
O ×2 at 0.8008 0.9113 0.7980; neighbours 2 P at 1.58–1.62 Å
O ×2 at 0.1527 0.7724 0.2021; neighbours 1 P at 1.58 Å, 1 W at 1.87 Å
Volume 230.9 Å³ per formula unit, formation energy -908 kcal/mol

### W2P3O12
Space group P-1 (No. 2), 34 atoms in the conventional cell
Cell: a = 8.533 Å, b = 8.577 Å, c = 8.798 Å, α = 61.20 °, β = 61.63 °, γ = 60.64 °
P ×2 at 0.7551 0.4592 0.7556; neighbours 4 O at 1.52 Å
P ×2 at 0.0367 0.7489 0.7504; neighbours 4 O at 1.50–1.56 Å
P ×2 at 0.4710 0.0284 0.7491; neighbours 4 O at 1.51–1.56 Å
W ×2 at 0.1381 0.1406 0.5755; neighbours 6 O at 1.88–1.99 Å
W ×2 at 0.3601 0.3605 0.9297; neighbours 6 O at 1.97–2.04 Å
O ×2 at 0.2537 0.5322 0.0712; neighbours 1 P at 1.53 Å, 1 W at 1.98 Å
O ×2 at 0.5190 0.1576 0.0980; neighbours 1 P at 1.51 Å, 1 W at 2.04 Å
O ×2 at 0.1445 0.2659 0.0938; neighbours 1 P at 1.52 Å, 1 W at 1.98 Å
O ×2 at 0.5676 0.4651 0.7686; neighbours 1 P at 1.53 Å, 1 W at 1.97 Å
O ×2 at 0.9072 0.2709 0.7339; neighbours 1 P at 1.53 Å, 1 W at 1.95 Å
O ×2 at 0.8068 0.6223 0.5895; neighbours 1 P at 1.52 Å, 1 W at 1.98 Å
O ×2 at 0.0759 0.9091 0.7407; neighbours 1 P at 1.52 Å, 1 W at 1.96 Å
O ×2 at 0.2006 0.5662 0.7627; neighbours 1 P at 1.50 Å, 1 W at 2.04 Å
O ×2 at 0.4579 0.1823 0.7972; neighbours 1 P at 1.51 Å, 1 W at 1.98 Å
O ×2 at 0.3655 0.9874 0.4262; neighbours 1 P at 1.52 Å, 1 W at 1.99 Å
O ×2 at 0.7134 0.9069 0.2933; neighbours 1 P at 1.56 Å, 1 W at 1.88 Å
O ×2 at 0.9990 0.1912 0.4312; neighbours 1 P at 1.56 Å, 1 W at 1.90 Å
Volume 233.5 Å³ per formula unit, formation energy -884 kcal/mol

### W2P3O13
Space group P-1 (No. 2), 36 atoms in the conventional cell
Cell: a = 6.325 Å, b = 7.412 Å, c = 11.294 Å, α = 76.88 °, β = 86.34 °, γ = 78.06 °
P ×2 at 0.1155 0.4620 0.3194; neighbours 4 O at 1.49–1.59 Å
P ×2 at 0.2563 0.7916 0.3344; neighbours 4 O at 1.50–1.61 Å
P ×2 at 0.2726 0.9421 0.8875; neighbours 4 O at 1.50–1.54 Å
W ×2 at 0.1952 0.2071 0.0973; neighbours 6 O at 1.69–2.08 Å
W ×2 at 0.2481 0.1937 0.5961; neighbours 6 O at 1.68–2.18 Å
O ×2 at 0.1305 0.3623 0.2126; neighbours 1 P at 1.54 Å, 1 W at 1.90 Å
O ×2 at 0.0707 0.7943 0.4260; neighbours 1 P at 1.51 Å, 1 W at 2.03 Å
O ×2 at 0.1117 0.4597 0.6483; neighbours 1 P at 1.49 Å, 1 W at 2.18 Å
O ×2 at 0.2328 0.1114 0.7839; neighbours 1 P at 1.50 Å, 1 W at 2.07 Å
O ×2 at 0.1064 0.8151 0.8949; neighbours 1 P at 1.54 Å, 1 W at 1.94 Å
O ×2 at 0.2498 0.3324 0.4219; neighbours 1 P at 1.51 Å, 1 W at 2.00 Å
O ×2 at 0.2372 0.6310 0.2634; neighbours 2 P at 1.59 Å
O ×2 at 0.1811 0.3787 0.9694; neighbours 1 W at 1.69 Å
O ×2 at 0.2579 0.0040 0.0093; neighbours 1 P at 1.54 Å, 1 W at 1.95 Å
O ×2 at 0.2389 0.9742 0.2424; neighbours 1 P at 1.50 Å, 1 W at 2.08 Å
O ×2 at 0.3285 0.9676 0.5833; neighbours 1 W at 1.68 Å
O ×2 at 0.5045 0.1858 0.1174; neighbours 1 P at 1.53 Å, 1 W at 1.95 Å
O ×2 at 0.4712 0.7278 0.3958; neighbours 1 P at 1.50 Å, 1 W at 1.99 Å
Volume 252.2 Å³ per formula unit, formation energy -952 kcal/mol

### W2P2O9
Space group Pnma (No. 62), 52 atoms in the conventional cell
Cell: a = 14.447 Å, b = 6.442 Å, c = 7.531 Å
P ×4 at 0.4349 0.2500 0.3662; neighbours 4 O at 1.50–1.58 Å
P ×4 at 0.1877 0.7500 0.4000; neighbours 4 O at 1.53–1.57 Å
W ×4 at 0.3697 0.7500 0.3584; neighbours 6 O at 1.97–2.09 Å
W ×4 at 0.5000 0.5000 0.0000; neighbours 6 O at 1.99–2.11 Å
O ×8 at 0.8744 0.0574 0.5985; neighbours 1 P at 1.53 Å, 1 W at 1.99 Å
O ×4 at 0.9820 0.2500 0.3231; neighbours 1 P at 1.58 Å, 2 W at 2.11 Å
O ×4 at 0.4515 0.7500 0.1321; neighbours 3 W at 2.02–2.07 Å
O ×4 at 0.2508 0.7500 0.2308; neighbours 1 P at 1.57 Å, 1 W at 1.97 Å
O ×8 at 0.8755 0.4427 0.1247; neighbours 1 P at 1.51 Å, 1 W at 1.99 Å
O ×4 at 0.4911 0.7500 0.4935; neighbours 1 P at 1.50 Å, 1 W at 2.03 Å
O ×4 at 0.2377 0.2500 0.0446; neighbours 1 P at 1.53 Å, 1 W at 2.09 Å
Volume 175.2 Å³ per formula unit, formation energy -622 kcal/mol

### W5PO17
Space group P2_1 (No. 4), 92 atoms in the conventional cell
Cell: a = 6.546 Å, b = 5.278 Å, c = 36.133 Å, β = 90.70 °
P ×2 at 0.2195 0.2715 0.2165; neighbours 4 O at 1.50–1.57 Å
P ×2 at 0.2916 0.2351 0.7197; neighbours 4 O at 1.52–1.54 Å
W ×2 at 0.5289 0.7540 0.1892; neighbours 6 O at 1.78–2.06 Å
W ×2 at 0.9644 0.7443 0.6961; neighbours 6 O at 1.79–2.01 Å
W ×2 at 0.8630 0.2608 0.1464; neighbours 6 O at 1.79–2.05 Å
W ×2 at 0.6457 0.2395 0.6469; neighbours 6 O at 1.76–2.07 Å
W ×2 at 0.1909 0.7488 0.1037; neighbours 6 O at 1.81–2.02 Å
W ×2 at 0.2896 0.7461 0.6111; neighbours 6 O at 1.77–2.07 Å
W ×2 at 0.5144 0.2579 0.0617; neighbours 6 O at 1.83–2.00 Å
W ×2 at 0.0044 0.2425 0.5588; neighbours 6 O at 1.75–2.23 Å
W ×2 at 0.8391 0.7540 0.0207; neighbours 6 O at 1.87–1.94 Å
W ×2 at 0.6387 0.7438 0.5270; neighbours 6 O at 1.75–2.16 Å
O ×2 at 0.0212 0.2548 0.1946; neighbours 1 P at 1.51 Å, 1 W at 2.02 Å
O ×2 at 0.4777 0.2420 0.6950; neighbours 1 P at 1.52 Å, 1 W at 2.07 Å
O ×2 at 0.6796 0.2556 0.1088; neighbours 2 W at 1.80–2.00 Å
O ×2 at 0.8224 0.2443 0.6107; neighbours 2 W at 1.76–2.23 Å
O ×2 at 0.6647 0.4737 0.1770; neighbours 2 W at 1.78–2.05 Å
O ×2 at 0.8322 0.0165 0.6788; neighbours 2 W at 1.79–2.04 Å
O ×2 at 0.9897 0.5502 0.1333; neighbours 2 W at 1.80–2.00 Å
O ×2 at 0.5052 0.9571 0.6326; neighbours 2 W at 1.82–1.95 Å
O ×2 at 0.0420 0.0462 0.1263; neighbours 2 W at 1.79–2.02 Å
O ×2 at 0.4616 0.4619 0.6273; neighbours 2 W at 1.82–1.96 Å
O ×2 at 0.7121 0.9713 0.1710; neighbours 2 W at 1.79–2.03 Å
O ×2 at 0.7954 0.5250 0.6736; neighbours 2 W at 1.79–2.03 Å
O ×2 at 0.3393 0.2556 0.0212; neighbours 2 W at 1.85–1.90 Å
O ×2 at 0.1627 0.2435 0.5203; neighbours 2 W at 1.75–2.16 Å
O ×2 at 0.7002 0.0465 0.0400; neighbours 2 W at 1.83–1.93 Å
O ×2 at 0.8006 0.4595 0.5412; neighbours 2 W at 1.86–1.90 Å
O ×2 at 0.3148 0.4581 0.0895; neighbours 2 W at 1.81–1.97 Å
O ×2 at 0.1762 0.0285 0.5895; neighbours 2 W at 1.84–1.93 Å
O ×2 at 0.3704 0.9625 0.0822; neighbours 2 W at 1.81–1.97 Å
O ×2 at 0.1305 0.5274 0.5838; neighbours 2 W at 1.84–1.93 Å
O ×2 at 0.6464 0.5466 0.0469; neighbours 2 W at 1.83–1.93 Å
O ×2 at 0.8451 0.9600 0.5471; neighbours 2 W at 1.87–1.91 Å
O ×2 at 0.0100 0.7546 0.0648; neighbours 2 W at 1.83–1.94 Å
O ×2 at 0.4825 0.7424 0.5661; neighbours 2 W at 1.75–2.07 Å
O ×2 at 0.9742 0.4655 0.0034; neighbours 2 W at 1.87 Å
O ×2 at 0.5215 0.0269 0.5031; neighbours 2 W at 1.89 Å
O ×2 at 0.3577 0.7546 0.1495; neighbours 2 W at 1.81–1.97 Å
O ×2 at 0.1393 0.7466 0.6516; neighbours 2 W at 1.77–1.98 Å
O ×2 at 0.3658 0.0616 0.2076; neighbours 1 P at 1.50 Å, 1 W at 2.06 Å
O ×2 at 0.1455 0.4531 0.7099; neighbours 1 P at 1.53 Å, 1 W at 2.00 Å
O ×2 at 0.1575 0.2308 0.2579; neighbours 1 P at 1.57 Å, 1 W at 1.86 Å
O ×2 at 0.3522 0.2672 0.7602; neighbours 1 P at 1.52 Å, 1 W at 1.98 Å
O ×2 at 0.3127 0.5331 0.2150; neighbours 1 P at 1.51 Å, 1 W at 2.06 Å
O ×2 at 0.1820 0.9783 0.7159; neighbours 1 P at 1.54 Å, 1 W at 2.01 Å
Volume 312.1 Å³ per formula unit, formation energy -1188 kcal/mol

### W2P2O11
Space group P2_1/m (No. 11), 60 atoms in the conventional cell
Cell: a = 7.756 Å, b = 12.500 Å, c = 7.778 Å, β = 92.20 °
P ×2 at 0.2509 0.7500 0.8960; neighbours 4 O at 1.50–1.55 Å
P ×4 at 0.2477 0.0045 0.3832; neighbours 4 O at 1.49–1.55 Å
P ×2 at 0.4273 0.2500 0.6513; neighbours 4 O at 1.49–1.54 Å
W ×4 at 0.6551 0.9967 0.1912; neighbours 6 O at 1.69–2.15 Å
W ×2 at 0.1425 0.2500 0.2956; neighbours 6 O at 1.69–2.17 Å
W ×2 at 0.1351 0.7500 0.3097; neighbours 6 O at 1.70–2.15 Å
O ×4 at 0.2330 0.5041 0.5794; neighbours 1 P at 1.54 Å, 1 W at 1.96 Å
O ×2 at 0.6049 0.2500 0.5831; neighbours 1 P at 1.49 Å, 1 W at 2.15 Å
O ×2 at 0.9386 0.2500 0.4792; neighbours 2 W at 1.76–2.17 Å
O ×2 at 0.5000 0.5000 0.0000; neighbours 2 W at 1.88 Å
O ×4 at 0.6701 0.3477 0.1886; neighbours 1 P at 1.53 Å, 1 W at 1.95 Å
O ×4 at 0.1262 0.0979 0.3271; neighbours 1 P at 1.55 Å, 1 W at 1.92 Å
O ×4 at 0.8304 0.0946 0.7017; neighbours 1 P at 1.52 Å, 1 W at 1.96 Å
O ×4 at 0.4277 0.4721 0.3330; neighbours 1 P at 1.49 Å, 1 W at 2.15 Å
O ×2 at 0.2988 0.2500 0.1504; neighbours 1 W at 1.69 Å
O ×2 at 0.7088 0.7500 0.4967; neighbours 1 P at 1.53 Å, 1 W at 1.95 Å
O ×4 at 0.1634 0.4740 0.9161; neighbours 1 W at 1.69 Å
O ×2 at 0.7178 0.2500 0.9127; neighbours 1 P at 1.50 Å, 1 W at 2.11 Å
O ×4 at 0.3952 0.3485 0.7638; neighbours 1 P at 1.54 Å, 1 W at 1.93 Å
O ×2 at 0.0531 0.7500 0.8582; neighbours 1 P at 1.55 Å, 1 W at 1.90 Å
O ×2 at 0.0532 0.2500 0.8085; neighbours 1 W at 1.70 Å
Volume 188.4 Å³ per formula unit, formation energy -800 kcal/mol

### W2P3O13
Space group P2_1/c (No. 14), 72 atoms in the conventional cell
Cell: a = 9.737 Å, b = 18.653 Å, c = 6.327 Å, β = 107.35 °
P ×4 at 0.4619 0.6736 0.8458; neighbours 4 O at 1.51–1.56 Å
P ×4 at 0.1993 0.9093 0.7290; neighbours 4 O at 1.48–1.59 Å
P ×4 at 0.1914 0.0343 0.9872; neighbours 4 O at 1.50–1.60 Å
W ×4 at 0.4351 0.3379 0.6082; neighbours 6 O at 1.68–2.22 Å
W ×4 at 0.1136 0.6281 0.6830; neighbours 6 O at 1.68–2.16 Å
O ×4 at 0.4594 0.1476 0.8116; neighbours 1 P at 1.51 Å, 1 W at 1.98 Å
O ×4 at 0.4260 0.7531 0.8265; neighbours 1 P at 1.52 Å, 1 W at 2.04 Å
O ×4 at 0.4512 0.3498 0.9256; neighbours 1 P at 1.51 Å, 1 W at 1.98 Å
O ×4 at 0.3414 0.4365 0.5669; neighbours 1 P at 1.50 Å, 1 W at 2.04 Å
O ×4 at 0.3551 0.8942 0.7867; neighbours 1 P at 1.48 Å, 1 W at 2.22 Å
O ×4 at 0.3158 0.6324 0.7868; neighbours 1 P at 1.56 Å, 1 W at 1.88 Å
O ×4 at 0.2863 0.2866 0.5344; neighbours 1 W at 1.68 Å
O ×4 at 0.1739 0.9923 0.7606; neighbours 2 P at 1.59 Å
O ×4 at 0.1531 0.5155 0.6464; neighbours 1 P at 1.50 Å, 1 W at 2.16 Å
O ×4 at 0.1230 0.8702 0.8767; neighbours 1 P at 1.54 Å, 1 W at 1.97 Å
O ×4 at 0.1155 0.6048 0.9868; neighbours 1 P at 1.53 Å, 1 W at 1.97 Å
O ×4 at 0.0776 0.7162 0.6854; neighbours 1 W at 1.68 Å
O ×4 at 0.0843 0.0966 0.9160; neighbours 1 P at 1.54 Å, 1 W at 1.93 Å
Volume 274.2 Å³ per formula unit, formation energy -952 kcal/mol

### W12PO40
Space group C2/m (No. 12), 212 atoms in the conventional cell
Cell: a = 16.859 Å, b = 16.645 Å, c = 11.557 Å, β = 90.20 °
P ×4 at 0.2488 0.0000 0.2519; neighbours 4 O at 1.53 Å
W ×8 at 0.2533 0.7839 0.2446; neighbours 6 O at 1.68–2.47 Å
W ×8 at 0.3497 0.8896 0.0341; neighbours 6 O at 1.68–2.44 Å
W ×8 at 0.1463 0.8797 0.0393; neighbours 6 O at 1.68–2.46 Å
W ×4 at 0.0327 0.0000 0.2534; neighbours 6 O at 1.68–2.51 Å
W ×8 at 0.1316 0.1030 0.4617; neighbours 6 O at 1.69–2.43 Å
W ×4 at 0.4630 0.0000 0.2534; neighbours 6 O at 1.68–2.49 Å
W ×8 at 0.3675 0.8978 0.4658; neighbours 6 O at 1.69–2.45 Å
O ×8 at 0.2489 0.9242 0.1766; neighbours 1 P at 1.53 Å, 3 W at 2.44–2.47 Å
O ×4 at 0.1732 0.0000 0.3251; neighbours 1 P at 1.53 Å, 3 W at 2.43–2.51 Å
O ×4 at 0.3241 0.0000 0.3266; neighbours 1 P at 1.53 Å, 3 W at 2.45–2.49 Å
O ×8 at 0.2486 0.9011 0.4992; neighbours 2 W at 2.02–2.04 Å
O ×8 at 0.4217 0.0786 0.1538; neighbours 2 W at 1.87–1.91 Å
O ×8 at 0.0750 0.0772 0.1482; neighbours 2 W at 1.88–1.91 Å
O ×4 at 0.1506 0.0000 0.0034; neighbours 2 W at 2.05 Å
O ×8 at 0.3270 0.1741 0.3549; neighbours 2 W at 1.88–1.91 Å
O ×4 at 0.3447 0.0000 0.9981; neighbours 2 W at 1.89 Å
O ×8 at 0.1746 0.8266 0.3536; neighbours 2 W at 1.86–1.97 Å
O ×8 at 0.2461 0.8759 0.9650; neighbours 2 W at 1.89–1.93 Å
O ×8 at 0.1700 0.7904 0.1303; neighbours 2 W at 1.86–1.93 Å
O ×8 at 0.3266 0.7944 0.1246; neighbours 2 W at 1.87–1.94 Å
O ×4 at 0.1296 0.0000 0.5367; neighbours 2 W at 1.92 Å
O ×8 at 0.0410 0.9214 0.3739; neighbours 2 W at 1.88–1.92 Å
O ×4 at 0.3644 0.0000 0.5424; neighbours 2 W at 1.92 Å
O ×8 at 0.4567 0.0769 0.3816; neighbours 2 W at 1.84–1.96 Å
O ×8 at 0.2544 0.6849 0.2744; neighbours 1 W at 1.68 Å
O ×8 at 0.4111 0.8534 0.9319; neighbours 1 W at 1.68 Å
O ×8 at 0.0844 0.8449 0.9361; neighbours 1 W at 1.68 Å
O ×4 at 0.9350 0.0000 0.2228; neighbours 1 W at 1.68 Å
O ×8 at 0.0974 0.1650 0.5654; neighbours 1 W at 1.69 Å
O ×4 at 0.5608 0.0000 0.2240; neighbours 1 W at 1.68 Å
O ×8 at 0.4007 0.8360 0.5709; neighbours 1 W at 1.69 Å
Volume 810.8 Å³ per formula unit, formation energy -2461 kcal/mol